Relaxed crystal structures (computed, ±0.03 eV/atom)

V2O5
Space group P1 (No. 1), 105 atoms in the conventional cell
Cell: a = 10.160 Å, b = 12.340 Å, c = 12.871 Å, α = 85.27 °, β = 84.68 °, γ = 87.90 °
V: neighbours 4 to 6 O at 1.57–2.47 Å, 0 to 2 V at 2.75–2.85 Å
O: neighbours 1 to 3 V at 1.57–2.47 Å, 0 to 1 O at 1.46 Å
Volume 106.7 Å³ per formula unit, formation energy -2.191 eV/atom

VO2
Space group Cm (No. 8), 24 atoms in the conventional cell
Cell: a = 8.657 Å, b = 6.282 Å, c = 5.875 Å, β = 132.27 °
V ×2; neighbours 6 O at 1.71–2.09 Å
V ×2; neighbours 6 O at 1.85–2.09 Å
V ×2; neighbours 6 O at 1.82–2.04 Å
V ×2; neighbours 6 O at 1.73–2.11 Å
O ×2; neighbours 3 V at 1.82–2.09 Å
O ×4; neighbours 3 V at 1.86–1.99 Å
O ×4; neighbours 3 V at 1.90–1.93 Å
O ×2; neighbours 3 V at 1.73–2.09 Å
O ×2; neighbours 3 V at 1.85–2.04 Å
O ×2; neighbours 3 V at 1.71–2.11 Å
Volume 29.6 Å³ per formula unit, formation energy -2.474 eV/atom

V2O5
Space group P1 (No. 1), 105 atoms in the conventional cell
Cell: a = 11.010 Å, b = 11.858 Å, c = 12.818 Å, α = 97.21 °, β = 96.72 °, γ = 90.30 °
V: neighbours 4 to 6 O at 1.57–2.71 Å, 0 to 2 V at 2.71–2.76 Å
O: neighbours 1 to 3 V at 1.57–2.71 Å, 0 to 1 O at 1.45 Å
Volume 109.9 Å³ per formula unit, formation energy -2.190 eV/atom


V4O9
Space group C2/m (No. 12), 104 atoms in the conventional cell
Cell: a = 8.171 Å, b = 10.374 Å, c = 16.405 Å, β = 90.19 °
V ×4 at 0.7123 0.0000 0.5776; neighbours 5 O at 1.60–1.99 Å
V ×4 at 0.3495 0.0000 0.8922; neighbours 6 O at 1.60–2.35 Å
V ×4 at 0.6335 0.0000 0.3474; neighbours 6 O at 1.61–2.23 Å
V ×4 at 0.2772 0.0000 0.1242; neighbours 6 O at 1.60–2.26 Å
V ×8 at 0.5208 0.7122 0.6484; neighbours 4 O at 1.66–1.79 Å
V ×8 at 0.5213 0.7142 0.8535; neighbours 4 O at 1.65–1.78 Å
O ×4 at 0.3156 0.0000 0.5189; neighbours 2 V at 1.60–2.23 Å
O ×4 at 0.6895 0.0000 0.0123; neighbours 2 V at 1.60–2.26 Å
O ×8 at 0.2002 0.1381 0.6443; neighbours 2 V at 1.66–1.98 Å
O ×8 at 0.3841 0.6343 0.9073; neighbours 2 V at 1.65–1.99 Å
O ×8 at 0.6202 0.6313 0.4054; neighbours 2 V at 1.67–1.95 Å
O ×8 at 0.7981 0.1402 0.1423; neighbours 2 V at 1.66–1.97 Å
O ×8 at 0.4562 0.7137 0.7497; neighbours 2 V at 1.75–1.78 Å
O ×4 at 0.3846 0.0000 0.7503; neighbours 2 V at 1.61–2.35 Å
O ×4 at 0.7456 0.0000 0.7791; neighbours 1 V at 1.60 Å
O ×8 at 0.5438 0.8777 0.6188; neighbours 3 V at 1.79–2.01 Å
O ×8 at 0.5365 0.8762 0.8861; neighbours 3 V at 1.77–2.00 Å
Volume 173.8 Å³ per formula unit, formation energy -2.401 eV/atom

V9O22
Space group P2_1/m (No. 11), 62 atoms in the conventional cell
Cell: a = 10.062 Å, b = 3.600 Å, c = 21.223 Å, β = 102.86 °
V ×2 at 0.3806 0.7500 0.4719; neighbours 6 O at 1.56–2.64 Å
V ×2 at 0.7709 0.2500 0.4094; neighbours 6 O at 1.59–2.27 Å
V ×2 at 0.0308 0.7500 0.4389; neighbours 6 O at 1.57–2.35 Å
V ×2 at 0.5565 0.7500 0.2173; neighbours 6 O at 1.57–2.36 Å
V ×2 at 0.8142 0.2500 0.2473; neighbours 6 O at 1.59–2.32 Å
V ×2 at 0.2038 0.7500 0.1888; neighbours 6 O at 1.56–2.64 Å
V ×2 at 0.9655 0.2500 0.1322; neighbours 6 O at 1.57–2.59 Å
V ×2 at 0.3517 0.7500 0.0726; neighbours 6 O at 1.58–2.31 Å
V ×2 at 0.6108 0.2500 0.0948; neighbours 6 O at 1.64–2.28 Å
O ×2 at 0.4197 0.2500 0.4957; neighbours 3 V at 1.89–1.97 Å
O ×2 at 0.8260 0.7500 0.4212; neighbours 3 V at 1.88–2.01 Å
O ×2 at 0.2100 0.7500 0.4893; neighbours 3 V at 1.83–2.12 Å
O ×2 at 0.6104 0.2500 0.4026; neighbours 2 V at 1.59–2.64 Å
O ×2 at 0.9981 0.2500 0.4542; neighbours 4 V at 1.87–2.35 Å
O ×2 at 0.3531 0.7500 0.3964; neighbours 1 V at 1.56 Å
O ×2 at 0.7903 0.2500 0.3276; neighbours 2 V at 1.77–1.79 Å
O ×2 at 0.0570 0.7500 0.3686; neighbours 1 V at 1.57 Å
O ×2 at 0.5322 0.7500 0.2879; neighbours 1 V at 1.57 Å
O ×2 at 0.2357 0.7500 0.2644; neighbours 1 V at 1.56 Å
O ×2 at 0.5839 0.2500 0.1986; neighbours 4 V at 1.88–2.32 Å
O ×2 at 0.9750 0.2500 0.2553; neighbours 2 V at 1.59–2.59 Å
O ×2 at 0.3751 0.7500 0.1683; neighbours 3 V at 1.87–1.99 Å
O ×2 at 0.7582 0.7500 0.2344; neighbours 3 V at 1.89–1.98 Å
O ×2 at 0.5854 0.7500 0.1098; neighbours 4 V at 1.86–2.36 Å
O ×2 at 0.1681 0.2500 0.1656; neighbours 3 V at 1.88–2.00 Å
O ×2 at 0.0067 0.7500 0.1569; neighbours 3 V at 1.89–1.95 Å
O ×2 at 0.4071 0.2500 0.0746; neighbours 3 V at 1.88–2.00 Å
O ×2 at 0.7948 0.2500 0.1460; neighbours 3 V at 1.81–2.12 Å
O ×2 at 0.1914 0.7500 0.0634; neighbours 2 V at 1.58–2.64 Å
O ×2 at 0.9427 0.2500 0.0568; neighbours 1 V at 1.57 Å
O ×2 at 0.3616 0.7500 0.9785; neighbours 2 V at 1.64–2.02 Å
Volume 374.8 Å³ per formula unit, formation energy -2.339 eV/atom

V6O13
Space group Cm (No. 8), 38 atoms in the conventional cell
Cell: a = 11.930 Å, b = 3.672 Å, c = 10.100 Å, β = 100.90 °
V ×2 at 0.2832 0.0000 0.6338; neighbours 6 O at 1.65–2.21 Å
V ×2 at 0.7144 0.0000 0.3663; neighbours 6 O at 1.65–2.21 Å
V ×2 at 0.5848 0.0000 0.6367; neighbours 6 O at 1.64–2.28 Å
V ×2 at 0.4128 0.0000 0.3635; neighbours 6 O at 1.64–2.28 Å
V ×2 at 0.6583 0.0000 0.0020; neighbours 6 O at 1.85–1.99 Å
V ×2 at 0.3593 0.0000 0.9982; neighbours 6 O at 1.65–2.17 Å
O ×2 at 0.6138 0.0000 0.8021; neighbours 2 V at 1.64–1.99 Å
O ×2 at 0.3846 0.0000 0.1978; neighbours 2 V at 1.64–1.98 Å
O ×2 at 0.3201 0.0000 0.7998; neighbours 2 V at 1.65–1.97 Å
O ×2 at 0.6797 0.0000 0.2002; neighbours 2 V at 1.65–1.97 Å
O ×2 at 0.4381 0.0000 0.5928; neighbours 3 V at 1.72–2.28 Å
O ×2 at 0.5593 0.0000 0.4067; neighbours 3 V at 1.72–2.28 Å
O ×2 at 0.6168 0.5000 0.6121; neighbours 3 V at 1.90–1.96 Å
O ×2 at 0.3810 0.5000 0.3880; neighbours 3 V at 1.90–1.96 Å
O ×2 at 0.2513 0.0000 0.4108; neighbours 4 V at 1.92–2.21 Å
O ×2 at 0.7463 0.0000 0.5895; neighbours 4 V at 1.92–2.21 Å
O ×2 at 0.4977 0.0000 1.0000; neighbours 2 V at 1.65–1.91 Å
O ×2 at 0.6775 0.5000 0.0004; neighbours 3 V at 1.85–2.17 Å
O ×2 at 0.3210 0.5000 0.9995; neighbours 3 V at 1.89–1.95 Å
Volume 217.2 Å³ per formula unit, formation energy -2.435 eV/atom

V2O3
Space group Cmcm (No. 63), 40 atoms in the conventional cell
Cell: a = 2.942 Å, b = 9.733 Å, c = 15.381 Å
V ×8 at 0.0000 0.3655 0.5481; neighbours 6 O at 1.85–2.10 Å
V ×8 at 0.5000 0.3971 0.1414; neighbours 6 O at 1.76–2.39 Å
O ×4 at 0.5000 0.5000 0.0000; neighbours 6 V at 2.10–2.39 Å
O ×8 at 0.5000 0.0259 0.3528; neighbours 3 V at 1.85–1.93 Å
O ×8 at 0.0000 0.2759 0.4239; neighbours 5 V at 2.06–2.14 Å
O ×4 at 0.5000 0.3412 0.2500; neighbours 2 V at 1.76 Å
Volume 55.1 Å³ per formula unit, formation energy -2.341 eV/atom